Relaxed crystal structure (computed, machine-learned potential, ±0.03 eV/atom)

### RbPrW2O8
Space group P-3m1 (No. 164), 12 atoms in the conventional cell
Cell: a = 6.052 Å, c = 7.731 Å
Rb ×1 at 0.0000 0.0000 0.0000; neighbours 12 O at 2.97–3.49 Å
Pr ×1 at 0.0000 0.0000 0.5000; neighbours 6 O at 2.35 Å
W ×2 at 0.3333 0.6667 0.2300; neighbours 4 O at 1.74–1.79 Å
O ×6 at 0.1719 0.8281 0.3058; neighbours 1 W at 1.79 Å, 1 Pr at 2.35 Å, 1 Rb at 2.97 Å
O ×2 at 0.3333 0.6667 0.0052; neighbours 1 W at 1.74 Å, 3 Rb at 3.49 Å
Volume 245.2 Å³ per formula unit, formation energy −2.605 eV/atom